## Crystal structures (computed, from a machine-learned potential, ±0.7 kcal/mol per atom)

CsHgBr3
Space group Pm-3m (No. 221), 5 atoms in the conventional cell
Cell: a = 5.501 Å
Cs ×1 at 0.5000 0.5000 0.5000; neighbours 12 Br at 3.89 Å
Hg ×1 at 0.0000 0.0000 0.0000; neighbours 6 Br at 2.75 Å
Br ×3 at 0.0000 0.5000 0.0000; neighbours 2 Hg at 2.75 Å, 4 Cs at 3.89 Å
Volume 166.5 Å³ per formula unit, formation energy -134 kcal/mol
Same arrangement of atoms: CsSrCl3, AgLaO3, NaZnO3, YbTiO3

Li2Mn2Si2O7
Space group Ama2 (No. 40), 52 atoms in the conventional cell
Cell: a = 13.248 Å, b = 9.958 Å, c = 4.893 Å
Li ×4 at 0.5000 0.5000 0.4792; neighbours 4 O at 2.07–2.31 Å
Li ×4 at 0.2500 0.5268 0.5096; neighbours 5 O at 2.04–2.37 Å
Mn ×8 at 0.9118 0.7194 0.0710; neighbours 4 O at 1.98–2.07 Å
Si ×8 at 0.3631 0.6039 0.0570; neighbours 4 O at 1.61–1.65 Å
O ×8 at 0.3702 0.5962 0.7280; neighbours 1 Si at 1.61 Å, 2 Li at 2.04–2.31 Å, 1 Mn at 2.06 Å
O ×4 at 0.2500 0.6528 0.1587; neighbours 2 Si at 1.65 Å, 1 Li at 2.13 Å
O ×8 at 0.6174 0.5367 0.2109; neighbours 1 Si at 1.61 Å, 1 Mn at 1.98 Å, 2 Li at 2.07–2.37 Å
O ×8 at 0.4365 0.7212 0.1749; neighbours 1 Si at 1.63 Å, 2 Mn at 2.05–2.07 Å
Volume 161.4 Å³ per formula unit, formation energy -790 kcal/mol

MgGa4TiO8
Space group Cm (No. 8), 28 atoms in the conventional cell
Cell: a = 12.871 Å, b = 2.944 Å, c = 9.318 Å, β = 122.60 °
Mg ×2 at 0.4465 0.5000 0.6658; neighbours 6 O at 1.99–2.24 Å
Ti ×2 at 0.9856 0.0000 0.9888; neighbours 6 O at 1.95–2.06 Å
Ga ×2 at 0.6895 0.0000 0.8917; neighbours 3 O at 2.03–2.05 Å
Ga ×2 at 0.2348 0.5000 0.3320; neighbours 6 O at 1.89–2.11 Å
Ga ×2 at 0.7173 0.5000 0.6162; neighbours 6 O at 1.91–2.04 Å
Ga ×2 at 0.4560 0.0000 0.2940; neighbours 4 O at 1.82–1.88 Å
O ×2 at 0.3904 0.5000 0.3309; neighbours 3 Ga at 1.82–2.01 Å
O ×2 at 0.5233 0.0000 0.8684; neighbours 1 Ga at 2.03 Å, 2 Ti at 2.06 Å, 2 Mg at 2.17 Å
O ×2 at 0.4436 0.0000 0.0885; neighbours 1 Ga at 1.83 Å, 2 Ti at 1.97 Å
O ×2 at 0.8210 0.0000 0.7639; neighbours 2 Ga at 1.97 Å, 1 Ti at 2.02 Å, 1 Mg at 2.24 Å
O ×2 at 0.6161 0.5000 0.7092; neighbours 3 Ga at 1.91–2.05 Å, 1 Mg at 1.99 Å
O ×2 at 0.6281 0.0000 0.4424; neighbours 4 Ga at 1.88–2.11 Å
O ×2 at 0.3242 0.0000 0.5150; neighbours 3 Ga at 2.04–2.07 Å, 2 Mg at 2.06 Å
O ×2 at 0.1545 0.0000 0.1849; neighbours 2 Ga at 1.89 Å, 1 Ti at 1.95 Å
Volume 148.7 Å³ per formula unit, formation energy -768 kcal/mol